Crystal structures (calculated, machine-learned potential, ±1.2 kcal/mol per atom)

### ZnSnO2
Space group C2/m (No. 12), 32 atoms in the conventional cell
Cell: a = 15.645 Å, b = 3.337 Å, c = 9.746 Å, β = 96.06 °
Zn ×4 at 0.3187 0.0000 0.5658
Zn ×4 at 0.3282 0.5000 0.2710
Sn ×4 at 0.4939 0.0000 0.7087
Sn ×4 at 0.3443 0.5000 0.9099
O ×4 at 0.5376 0.5000 0.1683
O ×4 at 0.6201 0.0000 0.7810
O ×4 at 0.6793 0.5000 0.5291
O ×4 at 0.3040 0.0000 0.7734
Volume 63.3 Å³ per formula unit, formation energy -137 kcal/mol

### KH13C4N2O2
Space group P2_1/c (No. 14), 88 atoms in the conventional cell
Cell: a = 9.957 Å, b = 5.145 Å, c = 15.889 Å, β = 92.74 °
K ×4 at 0.3484 0.8824 0.2355
H ×4 at 0.3142 0.3720 0.2080
H ×4 at 0.0391 0.2898 0.2174
H ×4 at 0.0239 0.2467 0.1063
H ×4 at 0.9490 0.5212 0.1539
H ×4 at 0.8432 0.0089 0.1671
H ×4 at 0.7178 0.1368 0.0948
H ×4 at 0.8248 0.8803 0.0632
H ×4 at 0.6283 0.6296 0.0240
H ×4 at 0.0728 0.8025 0.0630
H ×4 at 0.2499 0.7740 0.0610
H ×4 at 0.5207 0.8789 0.0601
H ×4 at 0.5092 0.5577 0.1007
H ×4 at 0.1460 0.5247 0.0160
C ×4 at 0.0355 0.3905 0.1570
C ×4 at 0.7710 0.9591 0.1159
C ×4 at 0.1568 0.6664 0.0675
C ×4 at 0.5786 0.7045 0.0788
N ×4 at 0.6784 0.7661 0.1457
N ×4 at 0.1582 0.5403 0.1495
O ×4 at 0.6067 0.8864 0.2113
O ×4 at 0.2664 0.3553 0.1487
Volume 203.3 Å³ per formula unit, formation energy -135 kcal/mol

### Sm2FeAs2O
Space group P4/mmm (No. 123), 6 atoms in the conventional cell
Cell: a = 3.106 Å, c = 14.703 Å
Sm ×2 at 0.0000 0.0000 0.6389
Fe ×1 at 0.0000 0.0000 0.0000
As ×2 at 0.0000 0.0000 0.1600
O ×1 at 0.0000 0.0000 0.5000
Volume 141.8 Å³ per formula unit, formation energy -33 kcal/mol

### CaCoSe2
Space group P-4m2 (No. 115), 4 atoms in the conventional cell
Cell: a = 4.235 Å, c = 6.235 Å
Ca ×1 at 0.5000 0.5000 0.0000
Co ×1 at 0.0000 0.0000 0.5000
Se ×2 at 0.5000 0.0000 0.7064
Volume 111.9 Å³ per formula unit, formation energy -94 kcal/mol
Same arrangement of atoms: CuInTe2, MgZnS2, ZnSnP2, MnZnTe2

---

Crystal structure

Mg6NbCd
Space group Amm2 (No. 38), 16 atoms in the conventional cell
Cell: a = 4.922 Å, b = 6.257 Å, c = 10.836 Å
Mg ×4 at 0.5000 0.2531 0.0824; neighbours 8 Mg at 3.07–3.17 Å, 2 Cd at 3.07 Å, 2 Nb at 3.12–3.14 Å
Mg ×2 at 0.5000 0.5000 0.8342; neighbours 10 Mg at 3.06–3.16 Å, 2 Nb at 3.13 Å
Mg ×4 at 0.0000 0.2406 0.9127; neighbours 2 Cd at 2.99–3.27 Å, 2 Nb at 3.01 Å, 8 Mg at 3.01–3.25 Å
Mg ×2 at 0.0000 0.5000 0.6666; neighbours 10 Mg at 3.06–3.14 Å, 2 Cd at 3.13 Å
Nb ×2 at 0.5000 0.5000 0.3342; neighbours 10 Mg at 3.01–3.14 Å, 2 Cd at 3.01 Å
Cd ×2 at 0.0000 0.5000 0.1742; neighbours 10 Mg at 2.99–3.27 Å, 2 Nb at 3.01 Å
Volume 166.9 Å³ per formula unit, formation energy 24 kcal/mol